# Crystal structures (computed, from a machine-learned potential, ±0.03 eV per atom)

### CoPbO3
Space group R-3 (No. 148), 30 atoms in the conventional cell
Cell: a = 5.419 Å, c = 14.132 Å
Co ×6; neighbours 6 O at 2.06–2.17 Å
Pb ×6; neighbours 6 O at 2.11–2.27 Å
O ×18; neighbours 2 Co at 2.06–2.17 Å, 2 Pb at 2.11–2.27 Å
Volume 59.9 Å³ per formula unit, formation energy -5.35 eV per formula unit

---

### CoPbO3
Space group Pm (No. 6), 20 atoms in the conventional cell
Cell: a = 5.251 Å, b = 7.576 Å, c = 5.357 Å, β = 90.00 °
Co ×2; neighbours 6 O at 1.90–2.01 Å
Co ×2; neighbours 6 O at 1.90–2.01 Å
Pb ×1; neighbours 8 O at 2.22–2.40 Å
Pb ×1; neighbours 8 O at 2.23–2.40 Å
Pb ×1; neighbours 10 O at 2.28–2.99 Å
Pb ×1; neighbours 10 O at 2.27–3.00 Å
O ×1; neighbours 2 Co at 1.98 Å, 4 Pb at 2.28–2.99 Å
O ×2; neighbours 2 Co at 1.97–2.01 Å, 3 Pb at 2.23–2.78 Å
O ×2; neighbours 2 Co at 1.96–2.01 Å, 3 Pb at 2.23–2.78 Å
O ×1; neighbours 2 Co at 1.98 Å, 4 Pb at 2.27–3.00 Å
O ×1; neighbours 2 Co at 1.92 Å, 2 Pb at 2.22–2.28 Å
O ×2; neighbours 2 Co at 1.90–1.93 Å, 3 Pb at 2.32–2.86 Å
O ×2; neighbours 2 Co at 1.90–1.93 Å, 3 Pb at 2.32–2.85 Å
O ×1; neighbours 2 Co at 1.92 Å, 2 Pb at 2.23–2.27 Å
Volume 53.3 Å³ per formula unit, formation energy -5.23 eV per formula unit

---

### CoPbPrSbO6
Space group Pc (No. 7), 20 atoms in the conventional cell
Cell: a = 5.611 Å, b = 5.688 Å, c = 9.682 Å, β = 125.22 °
Pr ×2; neighbours 10 O at 2.37–3.33 Å
Co ×2; neighbours 6 O at 2.09–2.14 Å
Sb ×2; neighbours 6 O at 1.97–2.00 Å
Pb ×2; neighbours 9 O at 2.45–3.05 Å
O ×2; neighbours 1 Sb at 1.98 Å, 1 Co at 2.09 Å, 1 Pr at 2.40 Å, 2 Pb at 2.76–2.86 Å
O ×2; neighbours 1 Sb at 1.99 Å, 1 Co at 2.14 Å, 1 Pb at 2.50 Å, 2 Pr at 2.63–2.76 Å
O ×2; neighbours 1 Sb at 2.00 Å, 1 Co at 2.14 Å, 1 Pb at 2.45 Å, 2 Pr at 2.59–2.82 Å
O ×2; neighbours 1 Sb at 1.97 Å, 1 Co at 2.12 Å, 1 Pr at 2.41 Å, 2 Pb at 2.77–2.86 Å
O ×2; neighbours 1 Sb at 1.98 Å, 1 Co at 2.09 Å, 2 Pr at 2.37–3.29 Å, 2 Pb at 2.74–3.05 Å
O ×2; neighbours 1 Sb at 1.98 Å, 1 Co at 2.09 Å, 2 Pr at 2.43–3.33 Å, 1 Pb at 2.47 Å
Volume 126.2 Å³ per formula unit, formation energy -20.46 eV per formula unit

---

### CoPb2TeO6
Space group Fm-3m (No. 225), 40 atoms in the conventional cell
Cell: a = 7.959 Å
Co ×4; neighbours 6 O at 2.07 Å
Te ×4; neighbours 6 O at 1.91 Å
Pb ×8; neighbours 12 O at 2.82 Å
O ×24; neighbours 1 Te at 1.91 Å, 1 Co at 2.07 Å, 4 Pb at 2.82 Å
Volume 126.1 Å³ per formula unit, formation energy -11.97 eV per formula unit

---

### CoPb2TeO6
Space group R-3 (No. 148), 30 atoms in the conventional cell
Cell: a = 5.673 Å, c = 13.636 Å
Co ×3; neighbours 6 O at 2.11 Å
Te ×3; neighbours 6 O at 1.92 Å
Pb ×6; neighbours 9 O at 2.56–2.89 Å
O ×18; neighbours 1 Te at 1.92 Å, 1 Co at 2.11 Å, 3 Pb at 2.56–2.89 Å
Volume 126.7 Å³ per formula unit, formation energy -12.12 eV per formula unit

---

### Co3Pb3V2TeO14
Space group P321 (No. 150), 23 atoms in the conventional cell
Cell: a = 8.576 Å, c = 5.198 Å
V ×2; neighbours 4 O at 1.68–1.73 Å
Co ×3; neighbours 4 O at 1.94–1.97 Å
Te ×1; neighbours 6 O at 1.92 Å
Pb ×3; neighbours 8 O at 2.32–3.06 Å
O ×6; neighbours 1 Te at 1.92 Å, 1 Co at 1.94 Å, 1 Pb at 2.32 Å
O ×2; neighbours 1 V at 1.68 Å, 3 Pb at 2.89 Å
O ×6; neighbours 1 V at 1.73 Å, 1 Co at 1.97 Å, 2 Pb at 2.65–3.06 Å
Volume 331.1 Å³ per formula unit, formation energy -37.87 eV per formula unit


# Crystal structures (±0.03 eV/atom)

### Co2PbV2O8
Space group I4_1cd (No. 110), 104 atoms in the conventional cell
Cell: a = 12.308 Å, c = 8.417 Å
V ×16 at 0.9204 0.2371 0.8017
Co ×16 at 0.1683 0.6712 0.4337
Pb ×8 at 0.0000 0.5000 0.7638
O ×16 at 0.0044 0.8529 0.2031
O ×16 at 0.8301 0.6609 0.6881
O ×16 at 0.3149 0.3423 0.4244
O ×16 at 0.0020 0.6751 0.4018
Volume 159.4 Å³ per formula unit, formation energy -1.926 eV/atom

### CoPdO2
Space group R-3m (No. 166), 12 atoms in the conventional cell
Cell: a = 2.816 Å, c = 17.653 Å
Co ×3 at 0.0000 0.0000 0.5000
Pd ×3 at 0.6667 0.3333 0.3333
O ×6 at 0.3333 0.6667 0.5545
Volume 40.4 Å³ per formula unit, formation energy -1.036 eV/atom

### CoPr2O4
Space group I4/mmm (No. 139), 14 atoms in the conventional cell
Cell: a = 3.780 Å, c = 12.432 Å
Pr ×4 at 0.0000 0.0000 0.3628
Co ×2 at 0.5000 0.5000 0.5000
O ×4 at 0.0000 0.0000 0.1806
O ×4 at 0.0000 0.5000 0.0000
Volume 88.8 Å³ per formula unit, formation energy -2.953 eV/atom

### CoPrO3
Space group Pnma (No. 62), 20 atoms in the conventional cell
Cell: a = 5.331 Å, b = 7.529 Å, c = 5.331 Å
Pr ×4 at 0.5394 0.7500 0.4933
Co ×4 at 0.5000 0.5000 0.0000
O ×8 at 0.2115 0.4614 0.7887
O ×4 at 0.0090 0.2500 0.4270
Volume 53.5 Å³ per formula unit, formation energy -2.563 eV/atom

### CoPr2RuO6
Space group P2_1/c (No. 14), 20 atoms in the conventional cell
Cell: a = 5.407 Å, b = 5.780 Å, c = 9.368 Å, β = 124.98 °
Pr ×4 at 0.2704 0.9313 0.2501
Co ×2 at 0.0000 0.5000 0.0000
Ru ×2 at 0.5000 0.5000 0.5000
O ×4 at 0.3647 0.7030 0.0512
O ×4 at 0.1565 0.5293 0.2543
O ×4 at 0.2446 0.1928 0.0481
Volume 119.9 Å³ per formula unit, formation energy -2.503 eV/atom

### SrCoPrRuO6
Space group Pc (No. 7), 20 atoms in the conventional cell
Cell: a = 5.503 Å, b = 5.595 Å, c = 9.537 Å, β = 125.26 °
Sr ×2 at 0.2434 0.2129 0.7499
Pr ×2 at 0.7592 0.3010 0.2485
Co ×2 at 0.4998 0.7554 0.9993
Ru ×2 at 0.0003 0.7521 0.5001
O ×2 at 0.3306 0.7631 0.7442
O ×2 at 0.6916 0.7277 0.2558
O ×2 at 0.1487 0.0395 0.4558
O ×2 at 0.8285 0.4744 0.5370
O ×2 at 0.7544 0.9467 0.5437
O ×2 at 0.2435 0.5405 0.4659
Volume 119.9 Å³ per formula unit, formation energy -2.281 eV/atom

### SrCo2PrO6
Space group Pc (No. 7), 20 atoms in the conventional cell
Cell: a = 5.464 Å, b = 5.460 Å, c = 9.188 Å, β = 125.93 °
Sr ×2 at 0.7512 0.7669 0.2506
Pr ×2 at 0.2419 0.7179 0.7500
Co ×2 at 1.0000 0.7524 0.0001
Co ×2 at 0.5010 0.7563 0.5000
O ×2 at 0.8274 0.0246 0.0339
O ×2 at 0.1941 0.4899 0.9737
O ×2 at 0.2948 0.7416 0.2516
O ×2 at 0.6850 0.7542 0.7487
O ×2 at 0.2375 0.0418 0.4657
O ×2 at 0.7670 0.4714 0.5257
Volume 111.0 Å³ per formula unit, formation energy -2.222 eV/atom

### ZnCo2PrO6
Space group Pmn2_1 (No. 31), 20 atoms in the conventional cell
Cell: a = 7.290 Å, b = 5.238 Å, c = 5.071 Å
Pr ×2 at 0.5000 0.1933 0.0156
Zn ×2 at 0.5000 0.6958 0.4838
Co ×4 at 0.7496 0.7463 0.9988
O ×2 at 0.0000 0.6944 0.0952
O ×4 at 0.6924 0.4563 0.2007
O ×4 at 0.3067 0.9391 0.3148
O ×2 at 0.0000 0.2189 0.3759
Volume 96.8 Å³ per formula unit, formation energy -1.885 eV/atom